## Mixtures of solids and their lowest-energy products at 0 K (computed)

PdTe + BaTe: no products of lower energy found

3 LuF3 + 4 SrF2 = Sr4Lu3F17
Formation energies (kJ/mol): LuF3 -1683; SrF2 -1232; Sr4Lu3F17 -10096.
ΔE = 1×(-10096) − 3×(-1683) − 4×(-1232) = -119 ± 17 kJ/mol

Ce2S3 + MgS: no products of lower energy found


PdTe + EuTe: no products of lower energy found

3 SnF4 + 4 Er ⟶ 3 Sn + 4 ErF3
Formation energies (kJ/mol): SnF4 -1245.8; Er 0.0; Sn 0.0; ErF3 -1707.1.
ΔE = 3×(0.0) + 4×(-1707.1) − 3×(-1245.8) − 4×(0.0) ≈ -3091 ± 40 kJ/mol

SiSe2 + In2Se3: no products of lower energy found

Gd2S3 + Ga: no products of lower energy found


## Pd tellurides (±3 kJ/mol per atom of the compound)

{"compound": "Pd3Te", "Te per Pd": "0.33", "formation energy per Pd (kJ/mol)": "-37", "formation energy per Te (kJ/mol)": "-111"}
{"compound": "Pd9Te4", "Te per Pd": "0.44", "formation energy per Pd (kJ/mol)": "-52", "formation energy per Te (kJ/mol)": "-117"}
{"compound": "Pd3Te2", "Te per Pd": "0.67", "formation energy per Pd (kJ/mol)": "-61", "formation energy per Te (kJ/mol)": "-91"}
{"compound": "PdTe", "Te per Pd": "1.00", "formation energy per Pd (kJ/mol)": "-75", "formation energy per Te (kJ/mol)": "-75"}
{"compound": "PdTe2", "Te per Pd": "2.00", "formation energy per Pd (kJ/mol)": "-106", "formation energy per Te (kJ/mol)": "-53"}

Pd9Te4 + 2 Te → 3 Pd3Te2: -79 ± 60 kJ/mol, or -40 per Te
Pd3Te2 + Te → 3 PdTe: -43 ± 20 kJ/mol, or -43 per Te
PdTe + Te -> PdTe2: -31 ± 11 kJ/mol, or -31 per Te